## Relaxed crystal structures (calculated, ±3 kJ/mol per atom)

### Li4MnP2O8
Space group P-1 (No. 2), 15 atoms in the conventional cell
Cell: a = 4.939 Å, b = 5.122 Å, c = 6.117 Å, α = 93.48 °, β = 94.19 °, γ = 98.19 °
Li ×2; neighbours 4 O at 1.92–1.97 Å
Li ×2; neighbours 4 O at 1.90–2.18 Å
Mn ×1; neighbours 6 O at 2.15–2.28 Å
P ×2; neighbours 4 O at 1.53–1.55 Å
O ×2; neighbours 1 P at 1.54 Å, 1 Li at 1.90 Å, 1 Mn at 2.15 Å
O ×2; neighbours 1 P at 1.53 Å, 3 Li at 1.94–1.99 Å
O ×2; neighbours 1 P at 1.54 Å, 2 Li at 1.96–2.18 Å, 1 Mn at 2.20 Å
O ×2; neighbours 1 P at 1.55 Å, 2 Li at 1.92–2.02 Å, 1 Mn at 2.28 Å
Volume 152.4 Å³ per formula unit, formation energy −3750 kJ/mol

### Li3Mn2P3O12
Space group C2/c (No. 15), 80 atoms in the conventional cell
Cell: a = 13.766 Å, b = 8.734 Å, c = 8.832 Å, β = 124.94 °
Li ×8; neighbours 5 O at 1.94–2.26 Å
Li ×4; neighbours 6 O at 2.08–2.40 Å
Mn ×8; neighbours 6 O at 1.85–2.31 Å
P ×8; neighbours 4 O at 1.51–1.56 Å
P ×4; neighbours 4 O at 1.52–1.54 Å
O ×8; neighbours 1 P at 1.54 Å, 1 Mn at 1.89 Å, 1 Li at 2.26 Å
O ×8; neighbours 1 P at 1.56 Å, 1 Mn at 1.93 Å, 2 Li at 2.05–2.40 Å
O ×8; neighbours 1 P at 1.55 Å, 1 Mn at 1.92 Å, 2 Li at 2.12–2.23 Å
O ×8; neighbours 1 P at 1.51 Å, 1 Li at 1.94 Å, 1 Mn at 2.14 Å
O ×8; neighbours 1 P at 1.51 Å, 1 Mn at 1.85 Å
O ×8; neighbours 1 P at 1.52 Å, 2 Li at 2.04–2.08 Å, 1 Mn at 2.31 Å
Volume 217.6 Å³ per formula unit, formation energy −4743 kJ/mol

### Li2MnP2O7
Space group P2_1/c (No. 14), 96 atoms in the conventional cell
Cell: a = 11.091 Å, b = 9.760 Å, c = 9.829 Å, β = 102.37 °
Li ×4; neighbours 4 O at 1.89–1.98 Å
Li ×4; neighbours 5 O at 1.91–2.32 Å
Li ×4; neighbours 4 O at 1.88–2.08 Å
Li ×4; neighbours 5 O at 1.93–2.39 Å
Mn ×4; neighbours 6 O at 2.11–2.26 Å
Mn ×4; neighbours 5 O at 2.10–2.22 Å
P ×4; neighbours 4 O at 1.50–1.60 Å
P ×4; neighbours 4 O at 1.49–1.61 Å
P ×4; neighbours 4 O at 1.51–1.61 Å
P ×4; neighbours 4 O at 1.50–1.60 Å
O ×4; neighbours 1 P at 1.50 Å, 2 Li at 1.88–1.91 Å
O ×4; neighbours 1 P at 1.53 Å, 2 Li at 1.99–2.08 Å, 1 Mn at 2.18 Å
O ×4; neighbours 1 P at 1.52 Å, 2 Mn at 2.14–2.17 Å
O ×4; neighbours 1 P at 1.49 Å, 2 Li at 1.89–1.93 Å
O ×4; neighbours 1 P at 1.54 Å, 2 Mn at 2.21 Å, 1 Li at 2.30 Å
O ×4; neighbours 1 P at 1.51 Å, 1 Li at 1.97 Å, 1 Mn at 2.15 Å
O ×4; neighbours 1 P at 1.51 Å, 1 Li at 1.95 Å, 1 Mn at 2.15 Å
O ×4; neighbours 2 P at 1.60 Å
O ×4; neighbours 1 P at 1.52 Å, 2 Li at 1.96–2.19 Å, 1 Mn at 2.26 Å
O ×4; neighbours 2 P at 1.60 Å
O ×4; neighbours 1 P at 1.52 Å, 2 Li at 1.94–2.32 Å, 1 Mn at 2.11 Å
O ×4; neighbours 1 P at 1.52 Å, 1 Li at 2.03 Å, 1 Mn at 2.10 Å
O ×4; neighbours 1 P at 1.54 Å, 2 Li at 1.98–2.39 Å, 1 Mn at 2.13 Å
O ×4; neighbours 1 P at 1.50 Å, 2 Li at 1.93–1.96 Å
Volume 129.9 Å³ per formula unit, formation energy −3011 kJ/mol

### LiMnP2O7
Space group P1 (No. 1), 22 atoms in the conventional cell
Cell: a = 5.097 Å, b = 6.791 Å, c = 7.976 Å, α = 67.38 °, β = 89.34 °, γ = 86.39 °
Li ×1; neighbours 4 O at 1.90–1.98 Å
Li ×1; neighbours 4 O at 1.96–2.21 Å
Mn ×1; neighbours 6 O at 1.86–2.51 Å
Mn ×1; neighbours 6 O at 1.90–2.29 Å
P ×1; neighbours 4 O at 1.49–1.59 Å
P ×1; neighbours 4 O at 1.48–1.60 Å
P ×1; neighbours 4 O at 1.50–1.59 Å
P ×1; neighbours 4 O at 1.51–1.60 Å
O ×1; neighbours 2 P at 1.59 Å
O ×1; neighbours 1 P at 1.48 Å, 1 Mn at 2.04 Å
O ×1; neighbours 1 P at 1.53 Å, 1 Li at 1.92 Å, 1 Mn at 1.95 Å
O ×1; neighbours 1 P at 1.51 Å, 1 Li at 1.90 Å, 1 Mn at 2.18 Å
O ×1; neighbours 1 P at 1.52 Å, 1 Mn at 1.93 Å
O ×1; neighbours 1 P at 1.53 Å, 1 Mn at 1.93 Å, 1 Li at 2.15 Å
O ×1; neighbours 1 P at 1.52 Å, 1 Mn at 1.91 Å, 1 Li at 1.96 Å
O ×1; neighbours 1 P at 1.50 Å, 1 Li at 1.96 Å, 1 Mn at 2.29 Å
O ×1; neighbours 1 P at 1.52 Å, 1 Mn at 1.86 Å
O ×1; neighbours 1 P at 1.53 Å, 1 Mn at 1.90 Å, 1 Li at 2.21 Å
O ×1; neighbours 1 P at 1.49 Å, 1 Li at 2.00 Å, 1 Mn at 2.51 Å
O ×1; neighbours 1 P at 1.52 Å, 1 Mn at 1.92 Å, 1 Li at 1.98 Å
O ×1; neighbours 2 P at 1.59 Å
O ×1; neighbours 1 P at 1.52 Å, 1 Mn at 1.91 Å
Volume 127.2 Å³ per formula unit, formation energy −2589 kJ/mol

LiMnPO4
Space group P31c (No. 159), 42 atoms in the conventional cell
Cell: a = 7.567 Å, c = 9.647 Å
Li ×6 at 0.0455 0.5989 0.4975; neighbours 4 O at 1.97–2.25 Å
Mn ×6 at 0.2348 0.9415 0.2740; neighbours 5 O at 2.01–2.58 Å
P ×2 at 0.3333 0.6667 0.1621; neighbours 4 O at 1.53 Å
P ×2 at 0.0000 0.0000 0.0148; neighbours 4 O at 1.53–1.58 Å
P ×2 at 0.3333 0.6667 0.7678; neighbours 4 O at 1.53 Å
O ×6 at 0.0983 0.8780 0.4636; neighbours 1 P at 1.53 Å, 1 Li at 1.97 Å, 1 Mn at 2.04 Å
O ×6 at 0.1965 0.7498 0.1124; neighbours 1 P at 1.53 Å, 1 Li at 2.02 Å, 1 Mn at 2.05 Å
O ×6 at 0.4171 0.8857 0.8233; neighbours 1 P at 1.54 Å, 1 Mn at 2.01 Å, 1 Li at 2.13 Å
O ×2 at 0.3333 0.6667 0.3226; neighbours 1 P at 1.55 Å, 3 Mn at 2.58 Å
O ×2 at 0.0000 0.0000 0.1785; neighbours 1 P at 1.58 Å, 3 Mn at 2.23 Å
O ×2 at 0.3333 0.6667 0.6089; neighbours 1 P at 1.53 Å, 3 Li at 2.25 Å
Volume 79.7 Å³ per formula unit, formation energy -1674 kJ/mol
Same arrangement of atoms: LiCoPO4

---

Li3Mn2P4O14
Space group P1 (No. 1), 92 atoms in the conventional cell
Cell: a = 9.701 Å, b = 9.740 Å, c = 11.016 Å, α = 103.39 °, β = 90.04 °, γ = 90.29 °
Li: neighbours 4 to 5 O at 1.78–2.46 Å
Mn: neighbours 5 to 6 O at 1.86–2.65 Å
P: neighbours 4 O at 1.47–1.61 Å
O: neighbours 1 to 2 P at 1.47–1.61 Å, 0 to 3 Li at 1.78–2.46 Å, 0 to 2 Mn at 1.86–2.65 Å
Volume 253.1 Å³ per formula unit, formation energy -5565 kJ/mol

---

Li13Mn6P8O32
Space group P1 (No. 1), 59 atoms in the conventional cell
Cell: a = 7.825 Å, b = 7.890 Å, c = 11.362 Å, α = 105.18 °, β = 104.02 °, γ = 104.85 °
Li ×1 at 0.4847 0.4546 0.4934; neighbours 5 O at 1.99–2.45 Å
Li ×1 at 0.5174 0.2503 0.6999; neighbours 5 O at 1.96–2.32 Å
Li ×1 at 0.3386 0.8970 0.6325; neighbours 4 O at 1.84–2.02 Å
Li ×1 at 0.1539 0.6118 0.3854; neighbours 4 O at 1.87–2.07 Å
Li ×1 at 0.4730 0.4939 0.8592; neighbours 4 O at 1.87–2.01 Å
Li ×1 at 0.7364 0.2614 0.9665; neighbours 4 O at 1.94–2.14 Å
Li ×1 at 0.0189 0.0455 0.5211; neighbours 5 O at 2.03–2.20 Å
Li ×1 at 0.9958 0.8168 0.7370; neighbours 3 O at 1.94–2.03 Å
Li ×1 at 0.2475 0.7646 0.9707; neighbours 5 O at 2.03–2.24 Å
Li ×1 at 0.5235 0.4765 0.1140; neighbours 4 O at 1.86–2.11 Å
Li ×1 at 0.8885 0.4421 0.6476; neighbours 4 O at 1.86–2.06 Å
Li ×1 at 0.6812 0.1857 0.4480; neighbours 4 O at 1.92–2.15 Å
Li ×1 at 0.9927 0.9917 0.0050; neighbours 6 O at 2.05–2.34 Å
Mn ×1 at 0.9574 0.7175 0.2103; neighbours 6 O at 2.11–2.39 Å
Mn ×1 at 0.9827 0.2195 0.2797; neighbours 6 O at 2.12–2.32 Å
Mn ×1 at 0.4918 0.7494 0.2867; neighbours 6 O at 2.10–2.37 Å
Mn ×1 at 0.4486 0.1847 0.2064; neighbours 6 O at 2.11–2.36 Å
Mn ×1 at 0.5624 0.7966 0.7832; neighbours 6 O at 2.09–2.55 Å
Mn ×1 at 0.0431 0.2798 0.7981; neighbours 6 O at 2.07–2.51 Å
P ×1 at 0.8805 0.6223 0.9012; neighbours 4 O at 1.52–1.55 Å
P ×1 at 0.2717 0.0237 0.4104; neighbours 4 O at 1.53–1.55 Å
P ×1 at 0.3753 0.1242 0.9014; neighbours 4 O at 1.52–1.55 Å
P ×1 at 0.2261 0.4806 0.5993; neighbours 4 O at 1.53–1.56 Å
P ×1 at 0.7665 0.5106 0.3945; neighbours 4 O at 1.52–1.57 Å
P ×1 at 0.6179 0.8565 0.0862; neighbours 4 O at 1.52–1.55 Å
P ×1 at 0.7221 0.9898 0.5928; neighbours 4 O at 1.52–1.55 Å
P ×1 at 0.1255 0.3690 0.1045; neighbours 4 O at 1.52–1.56 Å
O ×1 at 0.5640 0.8469 0.6078; neighbours 1 P at 1.52 Å, 1 Li at 1.97 Å, 1 Mn at 2.13 Å
O ×1 at 0.8208 0.7595 0.8383; neighbours 1 P at 1.55 Å, 2 Li at 2.03–2.11 Å, 1 Mn at 2.09 Å
O ×1 at 0.7123 0.4640 0.8919; neighbours 1 P at 1.52 Å, 3 Li at 1.91–2.25 Å
O ×1 at 0.2758 0.8258 0.3473; neighbours 1 P at 1.55 Å, 1 Li at 1.92 Å, 2 Mn at 2.14–2.39 Å
O ×1 at 0.4915 0.0527 0.8192; neighbours 1 P at 1.55 Å, 3 Li at 2.02–2.32 Å, 1 Mn at 2.19 Å
O ×1 at 0.2910 0.0632 0.5527; neighbours 1 P at 1.53 Å, 3 Li at 1.84–2.03 Å
O ×1 at 0.4236 0.4862 0.6752; neighbours 1 P at 1.56 Å, 3 Li at 2.01–2.23 Å, 1 Mn at 2.26 Å
O ×1 at 0.0208 0.4521 0.1914; neighbours 1 P at 1.55 Å, 1 Li at 2.07 Å, 2 Mn at 2.24–2.30 Å
O ×1 at 0.0087 0.7425 0.0408; neighbours 1 P at 1.54 Å, 1 Mn at 2.11 Å, 2 Li at 2.14–2.19 Å
O ×1 at 0.2143 0.6746 0.6538; neighbours 1 P at 1.53 Å, 1 Li at 1.88 Å, 1 Mn at 2.55 Å
O ×1 at 0.4930 0.7434 0.9441; neighbours 1 P at 1.55 Å, 2 Li at 1.90–2.06 Å, 1 Mn at 2.14 Å
O ×1 at 0.0714 0.0154 0.3405; neighbours 1 P at 1.55 Å, 2 Mn at 2.12–2.23 Å, 1 Li at 2.15 Å
O ×1 at 0.2148 0.4364 0.4558; neighbours 1 P at 1.55 Å, 2 Li at 1.87–2.01 Å, 1 Mn at 2.25 Å
O ×1 at 0.3102 0.2655 0.8475; neighbours 1 P at 1.54 Å, 1 Li at 1.87 Å, 1 Mn at 2.07 Å
O ×1 at 0.2124 0.9684 0.8995; neighbours 1 P at 1.52 Å, 3 Li at 2.00–2.34 Å
O ×1 at 0.9283 0.6582 0.3876; neighbours 1 P at 1.52 Å, 1 Li at 1.90 Å, 1 Mn at 2.23 Å
O ×1 at 0.7683 0.3082 0.3353; neighbours 1 P at 1.57 Å, 1 Li at 1.94 Å, 2 Mn at 2.14–2.36 Å
O ×1 at 0.0693 0.3287 0.6106; neighbours 1 P at 1.54 Å, 2 Li at 1.93–2.08 Å, 1 Mn at 2.31 Å
O ×1 at 0.7863 0.0134 0.0956; neighbours 1 P at 1.52 Å, 1 Li at 2.13 Å, 1 Mn at 2.18 Å
O ×1 at 0.7608 0.5330 0.5315; neighbours 1 P at 1.53 Å, 2 Li at 1.86–1.99 Å
O ×1 at 0.6797 0.7224 0.1517; neighbours 1 P at 1.55 Å, 1 Li at 1.88 Å, 2 Mn at 2.13–2.37 Å
O ×1 at 0.9176 0.9938 0.6670; neighbours 1 P at 1.54 Å, 2 Li at 1.94–2.09 Å, 1 Mn at 2.16 Å
O ×1 at 0.5154 0.2337 0.0404; neighbours 1 P at 1.55 Å, 2 Li at 1.86–2.09 Å, 1 Mn at 2.18 Å
O ×1 at 0.9844 0.2597 0.9667; neighbours 1 P at 1.54 Å, 2 Li at 1.94–2.28 Å, 1 Mn at 2.11 Å
O ×1 at 0.0065 0.5481 0.8304; neighbours 1 P at 1.55 Å, 2 Li at 1.91–2.12 Å, 1 Mn at 2.16 Å
O ×1 at 0.5739 0.5057 0.3102; neighbours 1 P at 1.56 Å, 2 Li at 2.11–2.45 Å, 2 Mn at 2.24–2.32 Å
O ×1 at 0.7108 0.9514 0.4500; neighbours 1 P at 1.55 Å, 2 Li at 1.93–2.20 Å, 1 Mn at 2.10 Å
O ×1 at 0.4866 0.9229 0.1559; neighbours 1 P at 1.55 Å, 2 Mn at 2.11–2.27 Å, 1 Li at 2.24 Å
O ×1 at 0.7193 0.1915 0.6429; neighbours 1 P at 1.55 Å, 3 Li at 1.96–2.15 Å, 1 Mn at 2.51 Å
O ×1 at 0.2946 0.5197 0.1079; neighbours 1 P at 1.52 Å, 1 Li at 1.90 Å, 1 Mn at 2.22 Å
O ×1 at 0.1808 0.2204 0.1571; neighbours 1 P at 1.56 Å, 1 Li at 2.05 Å, 2 Mn at 2.14–2.32 Å
O ×1 at 0.4245 0.1716 0.3931; neighbours 1 P at 1.53 Å, 2 Li at 1.92–2.09 Å, 1 Mn at 2.20 Å
Volume 617.3 Å³ per formula unit, formation energy -14377 kJ/mol